Relaxed crystal structures (computed, ±1.2 kcal/mol per atom)

AgDy6Ge2S14
Space group P3 (No. 143), 23 atoms in the conventional cell
Cell: a = 9.808 Å, c = 5.674 Å
Dy ×3 at 0.2030 0.3112 0.7403
Dy ×3 at 0.4638 0.0221 0.2394
Ag ×1 at 0.3333 0.6667 0.4778
Ge ×1 at 0.6667 0.3333 0.8198
Ge ×1 at 0.0000 0.0000 0.3235
S ×3 at 0.2362 0.4050 0.2144
S ×3 at 0.4334 0.9307 0.7117
S ×1 at 0.6667 0.3333 0.4374
S ×1 at 0.0000 0.0000 0.9410
S ×3 at 0.9136 0.1486 0.4851
S ×3 at 0.7536 0.1851 0.9823
Volume 472.8 Å³ per formula unit, formation energy -903 kcal/mol
Same arrangement of atoms: Er6MnGe2S14, CdNd6Ge2S14, MgEr6Ge2S14, NiLa6Si2S14

---

LiFePO4
Space group P2_1/c (No. 14), 56 atoms in the conventional cell
Cell: a = 5.589 Å, b = 10.884 Å, c = 9.746 Å, β = 91.75 °
Li ×4 at 0.9762 0.8786 0.0573
Li ×4 at 0.5057 0.3431 0.3244
Fe ×4 at 0.8691 0.1006 0.2741
Fe ×4 at 0.6680 0.6267 0.0181
P ×4 at 0.8632 0.3592 0.0975
P ×4 at 0.6401 0.6073 0.3507
O ×4 at 0.9121 0.2062 0.4608
O ×4 at 0.9038 0.9317 0.3690
O ×4 at 0.8027 0.2738 0.2137
O ×4 at 0.8766 0.5335 0.3704
O ×4 at 0.6479 0.4449 0.0764
O ×4 at 0.6631 0.6863 0.2196
O ×4 at 0.6218 0.6883 0.4791
O ×4 at 0.5771 0.0223 0.1666
Volume 74.1 Å³ per formula unit, formation energy -375 kcal/mol

---

AgC
Space group Fm-3m (No. 225), 8 atoms in the conventional cell
Cell: a = 4.612 Å
Ag ×4 at 0.0000 0.0000 0.5000
C ×4 at 0.0000 0.0000 0.0000
Volume 24.5 Å³ per formula unit, formation energy 106 kcal/mol
Same arrangement of atoms: BaC, LuAs, ThGe, PrBi

---

PNSCl4O2
Space group Pbca (No. 61), 72 atoms in the conventional cell
Cell: a = 7.285 Å, b = 10.759 Å, c = 18.856 Å
P ×8 at 0.3834 0.6859 0.3987
S ×8 at 0.8763 0.9785 0.3861
N ×8 at 0.0483 0.6016 0.0799
Cl ×8 at 0.9225 0.7192 0.6896
Cl ×8 at 0.7447 0.5378 0.2938
Cl ×8 at 0.8519 0.4010 0.6148
Cl ×8 at 0.1544 0.3065 0.4741
O ×8 at 0.9845 0.3941 0.1363
O ×8 at 0.7717 0.0651 0.9286
Volume 184.7 Å³ per formula unit, formation energy -160 kcal/mol

---

NiLa2TiO6
Space group Fm-3m (No. 225), 40 atoms in the conventional cell
Cell: a = 7.775 Å
La ×8 at 0.7500 0.7500 0.7500
Ti ×4 at 0.5000 0.0000 0.5000
Ni ×4 at 0.5000 0.0000 0.0000
O ×24 at 0.5000 0.0000 0.7457
Volume 117.5 Å³ per formula unit, formation energy -731 kcal/mol
Same arrangement of atoms: K2CuBiI6, Na2PrWO6, Sr2ZrNbO6, Sr2HfNbO6

---

Ba2Co3O8
Space group P4/mmm (No. 123), 13 atoms in the conventional cell
Cell: a = 3.761 Å, c = 11.597 Å
Ba ×2 at 0.0000 0.0000 0.1784
Co ×2 at 0.5000 0.5000 0.3508
Co ×1 at 0.5000 0.5000 0.0000
O ×4 at 0.5000 0.0000 0.3604
O ×2 at 0.0000 0.5000 0.0000
O ×2 at 0.5000 0.5000 0.1780
Volume 164.0 Å³ per formula unit, formation energy -433 kcal/mol
Same arrangement of atoms: Ba2Fe3O8

---

PmRh2In
Space group Fm-3m (No. 225), 16 atoms in the conventional cell
Cell: a = 6.627 Å
Pm ×4 at 0.0000 0.0000 0.0000
In ×4 at 0.5000 0.5000 0.5000
Rh ×8 at 0.2500 0.2500 0.2500
Volume 72.8 Å³ per formula unit, formation energy -68 kcal/mol
Same arrangement of atoms: TmZrRu2, YbPd2Au, SmHoIr2, GdDyIr2

---

MgRhN2
Space group Pna2_1 (No. 33), 16 atoms in the conventional cell
Cell: a = 5.667 Å, b = 6.545 Å, c = 5.368 Å
Mg ×4 at 0.0942 0.8735 0.9973
Rh ×4 at 0.0809 0.3533 0.0164
N ×4 at 0.0645 0.3931 0.3701
N ×4 at 0.1008 0.8711 0.3861
Volume 49.8 Å³ per formula unit, formation energy 20 kcal/mol